# Crystal structures (calculated, from a machine-learned potential, ±1.2 kcal/mol per atom)

KAs4ClO6
Space group P6/mmm (No. 191), 12 atoms in the conventional cell
Cell: a = 5.222 Å, c = 8.780 Å
K ×1; neighbours 12 O at 3.07 Å
As ×4; neighbours 3 O at 1.79 Å
Cl ×1
O ×6; neighbours 2 As at 1.79 Å, 2 K at 3.07 Å
Volume 207.4 Å³ per formula unit, formation energy -422 kcal/mol

TbNiSi2
Space group Cmcm (No. 63), 16 atoms in the conventional cell
Cell: a = 3.990 Å, b = 16.363 Å, c = 3.950 Å
Tb ×4; neighbours 10 Si at 3.01–3.12 Å, 5 Ni at 3.04–3.53 Å, 6 Tb at 3.95–4.00 Å
Si ×4; neighbours 4 Ni at 2.30 Å, 4 Tb at 3.07–3.09 Å
Si ×4; neighbours 1 Ni at 2.25 Å, 2 Si at 2.37 Å, 6 Tb at 3.01–3.12 Å
Ni ×4; neighbours 5 Si at 2.25–2.32 Å, 5 Tb at 3.04–3.53 Å
Volume 64.5 Å³ per formula unit, formation energy -79 kcal/mol

CuC2N6S2
Space group P-1 (No. 2), 11 atoms in the conventional cell
Cell: a = 5.513 Å, b = 5.643 Å, c = 6.643 Å, α = 65.13 °, β = 87.91 °, γ = 62.89 °
Cu ×1; neighbours 4 N at 1.94–2.34 Å, 2 S at 2.37 Å
C ×2; neighbours 1 N at 1.17 Å, 1 S at 1.65 Å
S ×2; neighbours 1 C at 1.65 Å, 1 Cu at 2.37 Å
N ×2; neighbours 2 N at 1.29–1.46 Å
N ×2; neighbours 2 N at 1.29–1.46 Å, 1 Cu at 1.94 Å
N ×2; neighbours 1 C at 1.17 Å, 1 Cu at 2.34 Å
Volume 163.8 Å³ per formula unit, formation energy 224 kcal/mol

# Crystal structures (±0.05 eV/atom)

### Li7Mn17O32
Space group P1 (No. 1), 56 atoms in the conventional cell
Cell: a = 8.083 Å, b = 8.598 Å, c = 9.983 Å, α = 64.90 °, β = 66.12 °, γ = 89.85 °
Li ×1 at 0.0658 0.0579 0.3728; neighbours 4 O at 1.94–2.00 Å
Li ×1 at 0.1893 0.1932 0.6245; neighbours 4 O at 1.95–2.10 Å
Li ×1 at 0.8087 0.3139 0.8765; neighbours 4 O at 1.95–2.00 Å
Li ×1 at 0.9365 0.4358 0.1321; neighbours 4 O at 1.92–2.00 Å
Li ×1 at 0.5620 0.5597 0.3746; neighbours 4 O at 1.90–2.04 Å
Li ×1 at 0.3094 0.8064 0.8759; neighbours 4 O at 1.94–1.98 Å
Li ×1 at 0.4428 0.9418 0.1194; neighbours 4 O at 1.92–2.03 Å
Mn ×1 at 0.1230 0.1303 0.0017; neighbours 6 O at 1.92–2.19 Å
Mn ×1 at 0.7503 0.0036 0.2446; neighbours 6 O at 1.85–1.96 Å
Mn ×1 at 0.7517 0.9956 0.7464; neighbours 6 O at 1.91–2.17 Å
Mn ×1 at 0.8752 0.3746 0.5002; neighbours 6 O at 1.91–2.18 Å
Mn ×1 at 0.5005 0.2491 0.7496; neighbours 6 O at 1.90–2.17 Å
Mn ×1 at 0.6254 0.1243 0.5004; neighbours 6 O at 1.88–1.96 Å
Mn ×1 at 0.4989 0.2503 0.2512; neighbours 6 O at 1.90–2.17 Å
Mn ×1 at 0.6256 0.6187 0.0037; neighbours 6 O at 1.85–1.95 Å
Mn ×1 at 0.2521 0.5084 0.2484; neighbours 6 O at 1.91–2.17 Å
Mn ×1 at 0.3703 0.3777 0.0043; neighbours 6 O at 1.86–1.94 Å
Mn ×1 at 0.2462 0.4999 0.7529; neighbours 6 O at 1.88–1.95 Å
Mn ×1 at 0.9994 0.7390 0.7552; neighbours 6 O at 1.88–1.95 Å
Mn ×1 at 0.3731 0.8764 0.4967; neighbours 6 O at 1.91–2.17 Å
Mn ×1 at 0.1288 0.6282 0.4979; neighbours 6 O at 1.89–1.95 Å
Mn ×1 at 0.6838 0.6933 0.6222; neighbours 4 O at 1.96–1.99 Å
Mn ×1 at 0.0038 0.7575 0.2473; neighbours 6 O at 1.87–1.95 Å
Mn ×1 at 0.8762 0.8681 0.0012; neighbours 6 O at 1.91–2.19 Å
O ×1 at 0.8785 0.1144 0.0160; neighbours 3 Mn at 1.85–2.19 Å, 1 Li at 1.95 Å
O ×1 at 0.7424 0.2531 0.7352; neighbours 3 Mn at 1.90–2.17 Å, 1 Li at 1.95 Å
O ×1 at 0.8541 0.1161 0.5114; neighbours 3 Mn at 1.90–2.18 Å, 1 Li at 1.94 Å
O ×1 at 0.5203 0.0062 0.7322; neighbours 3 Mn at 1.88–2.17 Å, 1 Li at 1.96 Å
O ×1 at 0.6322 0.3437 0.5078; neighbours 3 Mn at 1.92–1.97 Å, 1 Li at 2.01 Å
O ×1 at 0.7358 0.2205 0.2617; neighbours 3 Mn at 1.94–1.97 Å, 1 Li at 2.00 Å
O ×1 at 0.3982 0.1310 0.4858; neighbours 3 Mn at 1.90–2.15 Å, 1 Li at 1.95 Å
O ×1 at 0.5117 0.9936 0.2616; neighbours 3 Mn at 1.87–2.17 Å, 1 Li at 1.92 Å
O ×1 at 0.4961 0.5102 0.2320; neighbours 3 Mn at 1.85–2.16 Å, 1 Li at 1.90 Å
O ×1 at 0.6046 0.3897 0.0117; neighbours 3 Mn at 1.93–1.95 Å, 1 Li at 1.98 Å
O ×1 at 0.2687 0.2633 0.2343; neighbours 3 Mn at 1.86–2.17 Å, 1 Li at 1.96 Å
O ×1 at 0.3849 0.6006 0.0091; neighbours 3 Mn at 1.93–1.95 Å, 1 Li at 1.98 Å
O ×1 at 0.3704 0.1604 0.9886; neighbours 3 Mn at 1.94–1.96 Å, 1 Li at 2.03 Å
O ×1 at 0.4727 0.4927 0.7652; neighbours 4 Mn at 1.88–2.17 Å
O ×1 at 0.1477 0.3885 0.9867; neighbours 3 Mn at 1.88–2.17 Å, 1 Li at 1.92 Å
O ×1 at 0.2517 0.2700 0.7643; neighbours 3 Mn at 1.93–1.97 Å, 1 Li at 2.00 Å
O ×1 at 0.2429 0.7331 0.7377; neighbours 3 Mn at 1.91–1.96 Å, 1 Li at 1.98 Å
O ×1 at 0.3506 0.6140 0.5189; neighbours 3 Mn at 1.89–2.17 Å, 1 Li at 1.95 Å
O ×1 at 0.0177 0.5220 0.7379; neighbours 3 Mn at 1.92–1.95 Å, 1 Li at 2.00 Å
O ×1 at 0.1262 0.8436 0.5162; neighbours 3 Mn at 1.93 Å, 1 Li at 2.00 Å
O ×1 at 0.1198 0.4094 0.4889; neighbours 3 Mn at 1.92–1.96 Å, 1 Li at 2.02 Å
O ×1 at 0.2276 0.7496 0.2655; neighbours 3 Mn at 1.89–2.15 Å, 1 Li at 1.95 Å
O ×1 at 0.9007 0.6360 0.4826; neighbours 4 Mn at 1.91–2.18 Å
O ×1 at 0.0056 0.5247 0.2615; neighbours 3 Mn at 1.95 Å, 1 Li at 2.00 Å
O ×1 at 0.9916 0.9866 0.2393; neighbours 3 Mn at 1.94 Å, 1 Li at 1.96 Å
O ×1 at 0.1041 0.8689 0.0168; neighbours 3 Mn at 1.87–2.19 Å, 1 Li at 1.94 Å
O ×1 at 0.7676 0.7773 0.2434; neighbours 3 Mn at 1.93–1.98 Å, 1 Li at 2.04 Å
O ×1 at 0.8661 0.6242 0.9876; neighbours 3 Mn at 1.88–2.16 Å, 1 Li at 1.92 Å
O ×1 at 0.9878 0.9607 0.7605; neighbours 3 Mn at 1.93–1.98 Å, 1 Li at 2.10 Å
O ×1 at 0.6437 0.8526 0.9864; neighbours 3 Mn at 1.95 Å, 1 Li at 2.02 Å
O ×1 at 0.7607 0.7344 0.7688; neighbours 4 Mn at 1.88–2.16 Å
O ×1 at 0.6187 0.9054 0.4845; neighbours 4 Mn at 1.95–1.99 Å
Volume 562.3 Å³ per formula unit, formation energy -2.082 eV/atom

### FeTi2O5
Space group Cmcm (No. 63), 32 atoms in the conventional cell
Cell: a = 3.736 Å, b = 9.714 Å, c = 10.058 Å
Ti ×8 at 0.0000 0.1342 0.5668; neighbours 6 O at 1.80–2.16 Å
Fe ×4 at 0.5000 0.3055 0.7500; neighbours 6 O at 2.00–2.25 Å
O ×8 at 0.0000 0.3143 0.0584; neighbours 3 Ti at 1.94–2.16 Å, 1 Fe at 2.25 Å
O ×8 at 0.0000 0.0454 0.1127; neighbours 2 Ti at 1.80–2.00 Å, 1 Fe at 2.00 Å
O ×4 at 0.5000 0.2918 0.2500; neighbours 2 Ti at 1.98 Å, 2 Fe at 2.09 Å
Volume 91.3 Å³ per formula unit, formation energy -2.831 eV/atom

### MgZrO3
Space group R-3 (No. 148), 30 atoms in the conventional cell
Cell: a = 5.319 Å, c = 14.067 Å
Mg ×6 at 0.0000 0.0000 0.3551; neighbours 6 O at 2.08–2.18 Å
Zr ×6 at 0.6667 0.3333 0.4753; neighbours 6 O at 2.02–2.19 Å
O ×18 at 0.6308 0.9682 0.4178; neighbours 2 Zr at 2.02–2.19 Å, 2 Mg at 2.08–2.18 Å
Volume 57.5 Å³ per formula unit, formation energy -3.448 eV/atom
Same arrangement of atoms: FeTiO3, LiNbO3, LiFeF3, MgHoS3

### CaMg2Bi2
Space group P-3m1 (No. 164), 5 atoms in the conventional cell
Cell: a = 4.712 Å, c = 7.626 Å
Ca ×1 at 0.0000 0.0000 0.5000; neighbours 6 Bi at 3.29 Å, 6 Mg at 3.92 Å
Mg ×2 at 0.6667 0.3333 0.8705; neighbours 4 Bi at 2.89–2.96 Å, 3 Mg at 3.36 Å, 3 Ca at 3.92 Å
Bi ×2 at 0.3333 0.6667 0.7418; neighbours 4 Mg at 2.89–2.96 Å, 3 Ca at 3.29 Å
Volume 146.6 Å³ per formula unit, formation energy -0.687 eV/atom
Same arrangement of atoms: CaMn2Bi2

### Na6ZnSn3Si2P4O24
Space group P1 (No. 1), 120 atoms in the conventional cell
Cell: a = 8.836 Å, b = 8.845 Å, c = 21.812 Å, α = 90.00 °, β = 90.05 °, γ = 119.84 °
Na: neighbours 6 to 8 O at 2.25–3.05 Å
Zn: neighbours 5 O at 1.93–2.25 Å
Si: neighbours 4 O at 1.57–1.66 Å
Sn: neighbours 6 O at 1.95–2.16 Å
P: neighbours 4 O at 1.49–1.58 Å
O: neighbours 0 to 1 P at 1.49–1.58 Å, 0 to 1 Zn at 1.93–2.25 Å, 0 to 3 Na at 2.25–3.05 Å, 0 to 1 Sn at 1.95–2.16 Å, 0 to 1 Si at 1.57–1.66 Å
Volume 492.9 Å³ per formula unit, formation energy -2.454 eV/atom

### BeCr2O4
Space group Pnma (No. 62), 28 atoms in the conventional cell
Cell: a = 9.762 Å, b = 5.658 Å, c = 4.536 Å
Be ×4 at 0.5929 0.2500 0.9305; neighbours 4 O at 1.57–1.67 Å
Cr ×4 at 0.7689 0.2500 0.4971; neighbours 6 O at 1.97–2.03 Å
Cr ×4 at 0.5000 0.0000 0.5000; neighbours 6 O at 1.96–1.99 Å
O ×4 at 0.5925 0.2500 0.2761; neighbours 1 Be at 1.57 Å, 3 Cr at 1.96–1.99 Å
O ×4 at 0.9390 0.2500 0.7291; neighbours 1 Be at 1.67 Å, 3 Cr at 1.97 Å
O ×8 at 0.6636 0.4771 0.7591; neighbours 1 Be at 1.65 Å, 3 Cr at 1.99–2.03 Å
Volume 62.6 Å³ per formula unit, formation energy -2.596 eV/atom

### PtN2Cl2O2
Space group P4_2/nmc (No. 137), 28 atoms in the conventional cell, origin choice 2
Cell: a = 5.812 Å, c = 14.386 Å
Pt ×4 at 0.2500 0.2500 0.9612; neighbours 2 O at 1.96 Å, 2 Cl at 2.26 Å
N ×8 at 0.5664 0.2500 0.0574; neighbours 2 O at 1.53 Å
Cl ×8 at 0.5046 0.2500 0.8427; neighbours 1 Pt at 2.26 Å
O ×8 at 0.2500 0.9159 0.9796; neighbours 2 N at 1.53 Å, 1 Pt at 1.96 Å
Volume 121.5 Å³ per formula unit, formation energy 0.920 eV/atom

### MgTiSnO3
Space group Pm (No. 6), 6 atoms in the conventional cell
Cell: a = 3.825 Å, b = 3.450 Å, c = 6.913 Å, β = 98.86 °
Mg ×1 at 0.9977 0.5000 0.4130; neighbours 4 O at 1.98–2.00 Å
Ti ×1 at 0.5674 0.0000 0.6439; neighbours 5 O at 1.91–2.01 Å
Sn ×1 at 0.8737 0.5000 0.9803; neighbours 2 O at 2.25 Å
O ×1 at 0.5192 0.5000 0.4974; neighbours 2 Mg at 1.99 Å, 2 Ti at 1.99 Å
O ×1 at 0.0440 0.0000 0.5542; neighbours 2 Mg at 1.98 Å, 2 Ti at 2.00 Å
O ×1 at 0.4980 0.0000 0.9112; neighbours 1 Ti at 1.91 Å, 2 Sn at 2.25 Å
Volume 90.1 Å³ per formula unit, formation energy -2.221 eV/atom